Relaxed crystal structures (calculated, ±5 kJ/mol per atom)

Pr2Cu3Ga5
Space group P-4m2 (No. 115), 10 atoms in the conventional cell
Cell: a = 4.192 Å, c = 10.214 Å
Pr ×2 at 0.5000 0.0000 0.2444
Ga ×2 at 0.0000 0.5000 0.3627
Ga ×2 at 0.5000 0.0000 0.8801
Ga ×1 at 0.5000 0.5000 0.5000
Cu ×1 at 0.0000 0.0000 0.0000
Cu ×1 at 0.0000 0.0000 0.5000
Cu ×1 at 0.5000 0.5000 0.0000
Volume 179.5 Å³ per formula unit, formation energy -540 kJ/mol

Pt2CuGa
Space group P4/mmm (No. 123), 4 atoms in the conventional cell
Cell: a = 3.954 Å, c = 3.515 Å
Ga ×1 at 0.0000 0.0000 0.0000
Cu ×1 at 0.5000 0.5000 0.0000
Pt ×2 at 0.0000 0.5000 0.5000
Volume 54.9 Å³ per formula unit, formation energy -202 kJ/mol